## Crystal structures (calculated, from a machine-learned potential, ±0.05 eV per atom)

### Li2CuF4
Space group P4/mcc (No. 124), 14 atoms in the conventional cell
Cell: a = 5.887 Å, c = 5.489 Å
Li ×4 at 0.0000 0.5000 0.7500
Cu ×2 at 0.5000 0.5000 0.5000
F ×8 at 0.1997 0.4014 0.0000
Volume 95.1 Å³ per formula unit, formation energy -17.54 eV per formula unit

### Ba8CuSi16
Space group P1 (No. 1), 25 atoms in the conventional cell
Cell: a = 6.641 Å, b = 8.963 Å, c = 11.594 Å, α = 90.67 °, β = 91.76 °, γ = 96.45 °
Ba ×1 at 0.7414 0.0239 0.3354
Ba ×1 at 0.2030 0.4884 0.7795
Ba ×1 at 0.3341 0.0373 0.6787
Ba ×1 at 0.6897 0.4933 0.2057
Ba ×1 at 0.6864 0.2074 0.9358
Ba ×1 at 0.2143 0.3580 0.4418
Ba ×1 at 0.2902 0.7711 0.0830
Ba ×1 at 0.7551 0.6951 0.5755
Cu ×1 at 0.8268 0.9756 0.7405
Si ×1 at 0.7221 0.5575 0.8487
Si ×1 at 0.2404 0.9282 0.4041
Si ×1 at 0.2269 0.3789 0.0500
Si ×1 at 0.8823 0.1989 0.6409
Si ×1 at 0.7980 0.7986 0.0363
Si ×1 at 0.2455 0.7120 0.5317
Si ×1 at 0.1902 0.1504 0.9340
Si ×1 at 0.7027 0.3275 0.4925
Si ×1 at 0.9668 0.7845 0.8519
Si ×1 at 0.0537 0.6946 0.3501
Si ×1 at 0.3320 0.1572 0.1476
Si ×1 at 0.6237 0.3647 0.6879
Si ×1 at 0.9915 0.0361 0.0770
Si ×1 at 0.0173 0.2588 0.1901
Si ×1 at 0.6015 0.8053 0.8519
Si ×1 at 0.4144 0.7128 0.3545
Volume 685.4 Å³ per formula unit, formation energy -6.90 eV per formula unit

### Y2AlN3
Space group Cmc2_1 (No. 36), 24 atoms in the conventional cell
Cell: a = 11.244 Å, b = 6.237 Å, c = 5.025 Å
Y ×8 at 0.1585 0.6837 0.9480
Al ×4 at 0.0000 0.1583 0.9815
N ×8 at 0.1485 0.6845 0.4206
N ×4 at 0.5000 0.6223 0.3533
Volume 88.1 Å³ per formula unit, formation energy -9.62 eV per formula unit

### Li7ZrO6
Space group P1 (No. 1), 14 atoms in the conventional cell
Cell: a = 5.446 Å, b = 5.537 Å, c = 5.943 Å, α = 64.80 °, β = 64.02 °, γ = 62.18 °
Li ×1 at 0.0729 0.7582 0.6542
Li ×1 at 0.4958 0.8809 0.3583
Li ×1 at 0.2869 0.4886 0.3469
Li ×1 at 0.3773 0.3725 0.9306
Li ×1 at 0.7675 0.5234 0.6519
Li ×1 at 0.5048 0.0799 0.6368
Li ×1 at 0.8787 0.2459 0.3657
Zr ×1 at 0.9948 0.0220 0.9787
O ×1 at 0.1768 0.8844 0.2829
O ×1 at 0.3667 0.7715 0.7450
O ×1 at 0.1231 0.3648 0.7660
O ×1 at 0.9293 0.6244 0.2673
O ×1 at 0.6087 0.2067 0.2411
O ×1 at 0.7616 0.1217 0.7401
Volume 136.8 Å³ per formula unit, formation energy -32.02 eV per formula unit

### Ca3B3N5
Space group P-1 (No. 2), 22 atoms in the conventional cell
Cell: a = 5.549 Å, b = 6.209 Å, c = 7.743 Å, α = 69.82 °, β = 69.26 °, γ = 89.36 °
Ca ×2 at 0.7592 0.3905 0.3961
Ca ×2 at 0.2211 0.8523 0.1392
Ca ×2 at 0.5761 0.6876 0.7939
B ×2 at 0.0417 0.3263 0.0256
B ×2 at 0.8902 0.9611 0.4273
B ×2 at 0.7287 0.8647 0.2515
N ×2 at 0.8478 0.1048 0.2103
N ×2 at 0.7282 0.7365 0.4511
N ×2 at 0.1253 0.5183 0.0903
N ×2 at 0.1835 0.9528 0.3991
N ×2 at 0.6944 0.7595 0.1136
Volume 116.2 Å³ per formula unit, formation energy -11.40 eV per formula unit

### Cs2Li14Tb3O14
Space group Immm (No. 71), 66 atoms in the conventional cell
Cell: a = 7.360 Å, b = 7.893 Å, c = 12.869 Å
Cs ×4 at 0.2698 0.0000 0.5000
Li ×16 at 0.2762 0.8438 0.8641
Li ×4 at 0.5000 0.1529 0.0000
Li ×8 at 0.0000 0.6419 0.7689
Tb ×2 at 0.5000 0.5000 0.5000
Tb ×4 at 0.5000 0.5000 0.7697
O ×8 at 0.0000 0.1799 0.8708
O ×8 at 0.0000 0.7842 0.6317
O ×8 at 0.2880 0.0000 0.7488
O ×4 at 0.2097 0.5000 0.5000
Volume 373.8 Å³ per formula unit, formation energy -79.61 eV per formula unit

### Na2Sc4Ga4SiS11O48
Space group P1 (No. 1), 210 atoms in the conventional cell
Cell: a = 8.360 Å, b = 14.459 Å, c = 22.310 Å, α = 90.04 °, β = 90.20 °, γ = 90.04 °
Na: neighbours 6 to 7 O at 2.26–3.04 Å
Sc: neighbours 6 O at 1.86–2.23 Å
Ga: neighbours 6 O at 1.77–2.08 Å
Si: neighbours 4 O at 1.60–1.62 Å
S: neighbours 4 O at 1.44–1.49 Å
O: neighbours 0 to 1 S at 1.44–1.49 Å, 0 to 1 Ga at 1.77–2.08 Å, 0 to 1 Sc at 1.86–2.23 Å, 0 to 1 Na at 2.26–3.04 Å, 0 to 1 Si at 1.60–1.62 Å
Volume 899.0 Å³ per formula unit, formation energy -149.45 eV per formula unit

### PmEr3
Space group I4/mmm (No. 139), 8 atoms in the conventional cell
Cell: a = 4.964 Å, c = 9.899 Å
Pm ×2 at 0.5000 0.5000 0.5000
Er ×4 at 0.0000 0.5000 0.2500
Er ×2 at 0.5000 0.5000 0.0000
Volume 121.9 Å³ per formula unit, formation energy 0.11 eV per formula unit